# Relaxed crystal structures (computed, from a machine-learned potential, ±3 kJ/mol per atom)

### LiFe2O4
Space group P-1 (No. 2), 14 atoms in the conventional cell
Cell: a = 4.956 Å, b = 5.612 Å, c = 5.755 Å, α = 119.09 °, β = 90.38 °, γ = 90.18 °
Li ×2 at 0.2198 0.4928 0.1552; neighbours 5 O at 2.00–2.29 Å
Fe ×2 at 0.2506 0.9386 0.8503; neighbours 6 O at 1.92–2.14 Å
Fe ×2 at 0.2504 0.0195 0.3879; neighbours 6 O at 1.86–1.92 Å
O ×2 at 0.9246 0.2085 0.9490; neighbours 3 Fe at 1.92–2.10 Å, 2 Li at 2.05–2.16 Å
O ×2 at 0.9189 0.2135 0.4993; neighbours 3 Fe at 1.91–1.95 Å, 1 Li at 2.00 Å
O ×2 at 0.4346 0.1959 0.7164; neighbours 3 Fe at 1.88–2.14 Å, 1 Li at 2.29 Å
O ×2 at 0.3906 0.2135 0.2293; neighbours 3 Fe at 1.86–2.08 Å, 1 Li at 2.00 Å
Volume 69.9 Å³ per formula unit, formation energy -1080 kJ/mol

### Li8Fe5O10
Space group P-1 (No. 2), 46 atoms in the conventional cell
Cell: a = 5.339 Å, b = 6.595 Å, c = 15.413 Å, α = 91.79 °, β = 97.65 °, γ = 113.57 °
Li ×2 at 0.3166 0.3549 0.7658; neighbours 4 O at 1.85–2.01 Å
Li ×2 at 0.8274 0.3574 0.2683; neighbours 4 O at 1.94–2.01 Å
Li ×2 at 0.1241 0.5402 0.5787; neighbours 4 O at 1.88–1.99 Å
Li ×2 at 0.6293 0.5416 0.0790; neighbours 4 O at 1.91–2.04 Å
Li ×2 at 0.2146 0.9924 0.6662; neighbours 4 O at 1.90–2.05 Å
Li ×2 at 0.7310 0.9856 0.1661; neighbours 4 O at 1.91–1.98 Å
Li ×2 at 0.9674 0.8225 0.5236; neighbours 4 O at 1.91–1.97 Å
Li ×2 at 0.4660 0.8250 0.0246; neighbours 4 O at 1.90–2.00 Å
Fe ×1 at 0.0000 0.0000 0.0000; neighbours 4 O at 1.85–1.88 Å
Fe ×1 at 0.5000 0.0000 0.5000; neighbours 4 O at 1.84–1.86 Å
Fe ×2 at 0.6968 0.7994 0.7005; neighbours 4 O at 1.94–2.04 Å
Fe ×2 at 0.2118 0.8027 0.2009; neighbours 4 O at 1.83–1.89 Å
Fe ×2 at 0.5892 0.4031 0.5989; neighbours 4 O at 1.96–2.01 Å
Fe ×2 at 0.0902 0.3992 0.0978; neighbours 4 O at 1.97–2.02 Å
O ×2 at 0.3832 0.5166 0.6689; neighbours 3 Li at 1.85–1.97 Å, 2 Fe at 1.94–1.96 Å
O ×2 at 0.9063 0.5338 0.1689; neighbours 2 Fe at 1.86–1.97 Å, 3 Li at 1.91–1.98 Å
O ×2 at 0.0068 0.0766 0.7541; neighbours 2 Fe at 1.84–1.97 Å, 3 Li at 1.90–2.05 Å
O ×2 at 0.5220 0.0516 0.2454; neighbours 2 Fe at 1.83–2.04 Å, 3 Li at 1.91–2.01 Å
O ×2 at 0.7822 0.2843 0.5212; neighbours 2 Fe at 1.86–2.01 Å, 3 Li at 1.93–1.99 Å
O ×2 at 0.2878 0.2849 0.0209; neighbours 2 Fe at 1.88–2.00 Å, 3 Li at 1.93–2.00 Å
O ×2 at 0.9242 0.6888 0.6362; neighbours 4 Li at 1.96–1.98 Å, 2 Fe at 1.99–2.01 Å
O ×2 at 0.4181 0.6893 0.1387; neighbours 2 Fe at 1.89–2.02 Å, 4 Li at 1.98–2.04 Å
O ×2 at 0.2859 0.1056 0.5559; neighbours 2 Fe at 1.84–2.00 Å, 3 Li at 1.90–1.95 Å
O ×2 at 0.7857 0.1062 0.0559; neighbours 2 Fe at 1.85–1.98 Å, 3 Li at 1.90–1.94 Å
Volume 245.4 Å³ per formula unit, formation energy -4010 kJ/mol

### Li2Fe3O10
Space group P-1 (No. 2), 15 atoms in the conventional cell
Cell: a = 4.810 Å, b = 4.901 Å, c = 7.403 Å, α = 104.02 °, β = 99.07 °, γ = 100.29 °
Li ×2 at 0.4951 0.7411 0.3903; neighbours 4 O at 1.86–2.21 Å
Fe ×1 at 0.0000 0.5000 0.0000; neighbours 6 O at 1.83–2.05 Å
Fe ×2 at 0.6907 0.8953 0.8842; neighbours 6 O at 1.69–2.02 Å
O ×2 at 0.0503 0.1373 0.8822; neighbours 3 Fe at 1.86–2.02 Å
O ×2 at 0.3714 0.7553 0.9739; neighbours 3 Fe at 1.85–2.05 Å
O ×2 at 0.0296 0.1298 0.5177; neighbours 1 O at 1.21 Å, 1 Li at 2.21 Å
O ×2 at 0.5190 0.8948 0.6663; neighbours 1 Fe at 1.69 Å, 2 Li at 1.94–1.98 Å
O ×2 at 0.2142 0.4467 0.2114; neighbours 2 Fe at 1.82 Å, 1 Li at 1.86 Å
Volume 162.8 Å³ per formula unit, formation energy -1591 kJ/mol

### Li7Fe5O16
Space group Cm (No. 8), 56 atoms in the conventional cell
Cell: a = 10.162 Å, b = 5.526 Å, c = 9.207 Å, β = 93.84 °
Li ×4 at 0.5762 0.7581 0.7872; neighbours 6 O at 1.90–2.17 Å
Li ×2 at 0.6721 0.0000 0.0963; neighbours 4 O at 1.88–2.00 Å
Li ×2 at 0.9998 0.0000 0.9956; neighbours 4 O at 1.80–1.93 Å
Li ×2 at 0.5155 0.5000 0.5248; neighbours 4 O at 1.80–1.99 Å
Li ×2 at 0.6793 0.5000 0.2894; neighbours 6 O at 1.95–2.11 Å
Li ×2 at 0.8268 0.5000 0.5948; neighbours 4 O at 1.88–1.95 Å
Fe ×2 at 0.6369 0.0000 0.5312; neighbours 5 O at 1.68–1.85 Å
Fe ×2 at 0.8144 0.0000 0.7863; neighbours 6 O at 1.75–1.95 Å
Fe ×2 at 0.8275 0.5000 0.0082; neighbours 6 O at 1.68–2.08 Å
Fe ×4 at 0.9237 0.2524 0.2826; neighbours 6 O at 1.80–1.92 Å
O ×4 at 0.5827 0.7604 0.4066; neighbours 2 Fe at 1.81–1.92 Å, 2 Li at 1.95–2.08 Å
O ×2 at 0.5099 0.0000 0.6386; neighbours 1 Fe at 1.68 Å, 3 Li at 1.88–2.00 Å
O ×2 at 0.6779 0.0000 0.8921; neighbours 1 Fe at 1.75 Å, 3 Li at 1.88–1.91 Å
O ×2 at 0.9695 0.0000 0.7102; neighbours 1 Fe at 1.77 Å, 3 Li at 1.80–1.90 Å
O ×2 at 0.5036 0.5000 0.1914; neighbours 2 Li at 1.80–1.95 Å, 2 Fe at 1.84 Å
O ×4 at 0.7339 0.7838 0.6487; neighbours 2 Fe at 1.85–1.89 Å, 2 Li at 1.91–2.12 Å
O ×2 at 0.6745 0.5000 0.9284; neighbours 1 Fe at 1.68 Å, 3 Li at 1.92–2.13 Å
O ×2 at 0.8560 0.0000 0.3868; neighbours 2 Fe at 1.85 Å, 1 Li at 1.99 Å
O ×4 at 0.7821 0.2670 0.1554; neighbours 2 Fe at 1.80–1.95 Å, 2 Li at 1.91–2.11 Å
O ×2 at 0.8557 0.5000 0.3875; neighbours 2 Fe at 1.84 Å, 2 Li at 1.95 Å
O ×4 at 0.8975 0.2585 0.9040; neighbours 2 Fe at 1.82–1.95 Å, 2 Li at 1.93–2.17 Å
O ×2 at 0.9881 0.5000 0.1613; neighbours 3 Fe at 1.91–2.08 Å, 1 Li at 2.00 Å
Volume 257.9 Å³ per formula unit, formation energy -4049 kJ/mol

### LiFe3O4
Space group Imma (No. 74), 32 atoms in the conventional cell
Cell: a = 5.980 Å, b = 6.009 Å, c = 8.321 Å
Li ×4 at 0.7500 0.2500 0.7500; neighbours 6 O at 2.10–2.18 Å
Fe ×4 at 0.0000 0.0000 0.5000; neighbours 6 O at 2.05–2.14 Å
Fe ×4 at 0.2500 0.7500 0.7500; neighbours 6 O at 2.06 Å
Fe ×4 at 0.0000 0.5000 0.0000; neighbours 6 O at 2.10–2.12 Å
O ×8 at 0.5000 0.4862 0.2459; neighbours 4 Fe at 2.05–2.12 Å, 2 Li at 2.18 Å
O ×8 at 0.7444 0.2500 0.4976; neighbours 5 Fe at 2.06–2.14 Å, 1 Li at 2.10 Å
Volume 74.7 Å³ per formula unit, formation energy -1299 kJ/mol

### Li8Fe7O15
Space group Cm (No. 8), 60 atoms in the conventional cell
Cell: a = 21.008 Å, b = 2.944 Å, c = 8.361 Å, β = 100.12 °
Li ×2 at 0.1650 0.0000 0.1714; neighbours 6 O at 1.91–2.22 Å
Li ×2 at 0.0343 0.0000 0.2327; neighbours 6 O at 1.94–2.11 Å
Li ×2 at 0.4675 0.5000 0.7637; neighbours 6 O at 1.93–2.12 Å
Li ×2 at 0.3324 0.5000 0.8280; neighbours 6 O at 1.92–2.16 Å
Li ×2 at 0.0993 0.0000 0.6973; neighbours 6 O at 1.94–2.09 Å
Li ×2 at 0.2327 0.0000 0.6302; neighbours 6 O at 1.94–2.21 Å
Li ×2 at 0.4026 0.5000 0.3046; neighbours 6 O at 1.92–2.11 Å
Li ×2 at 0.2627 0.5000 0.3720; neighbours 6 O at 1.95–2.16 Å
Fe ×2 at 0.4343 0.0000 0.0403; neighbours 6 O at 1.88–2.10 Å
Fe ×2 at 0.3007 0.0000 0.1158; neighbours 6 O at 1.93–2.13 Å
Fe ×2 at 0.1993 0.5000 0.8856; neighbours 6 O at 1.86–2.11 Å
Fe ×2 at 0.0673 0.5000 0.9651; neighbours 6 O at 1.91–2.13 Å
Fe ×2 at 0.3647 0.0000 0.5711; neighbours 6 O at 1.84–2.15 Å
Fe ×2 at 0.0013 0.5000 0.5018; neighbours 6 O at 1.95–2.08 Å
Fe ×2 at 0.1366 0.5000 0.4277; neighbours 6 O at 1.94–2.18 Å
O ×2 at 0.3677 0.5000 0.0653; neighbours 2 Li at 1.99 Å, 4 Fe at 2.07–2.13 Å
O ×2 at 0.2397 0.5000 0.1288; neighbours 3 Fe at 1.97–2.06 Å, 3 Li at 2.01–2.22 Å
O ×2 at 0.4974 0.5000 0.9970; neighbours 2 Li at 1.94–1.99 Å, 4 Fe at 2.06–2.13 Å
O ×2 at 0.0985 0.5000 0.1938; neighbours 2 Fe at 1.91–1.98 Å, 4 Li at 2.06 Å
O ×2 at 0.1331 0.0000 0.9345; neighbours 2 Li at 1.98 Å, 4 Fe at 2.07–2.11 Å
O ×2 at 0.3976 0.0000 0.7896; neighbours 2 Fe at 1.84–2.10 Å, 4 Li at 2.07–2.12 Å
O ×2 at 0.2627 0.0000 0.8760; neighbours 3 Fe at 2.00–2.02 Å, 3 Li at 2.04–2.16 Å
O ×2 at 0.4350 0.5000 0.5337; neighbours 2 Li at 1.92 Å, 4 Fe at 2.08–2.15 Å
O ×2 at 0.3079 0.5000 0.5959; neighbours 4 Li at 1.92–2.21 Å, 2 Fe at 1.93 Å
O ×2 at 0.1666 0.5000 0.6640; neighbours 2 Fe at 1.86–1.97 Å, 4 Li at 2.08–2.09 Å
O ×2 at 0.0336 0.5000 0.7353; neighbours 2 Fe at 1.93–1.95 Å, 4 Li at 2.07 Å
O ×2 at 0.4660 0.0000 0.2653; neighbours 2 Fe at 1.88–1.99 Å, 4 Li at 2.05–2.11 Å
O ×2 at 0.0645 0.0000 0.4662; neighbours 2 Li at 1.94 Å, 4 Fe at 2.04–2.18 Å
O ×2 at 0.3355 0.0000 0.3455; neighbours 2 Fe at 1.88–1.93 Å, 4 Li at 2.11–2.16 Å
O ×2 at 0.1939 0.0000 0.4018; neighbours 4 Li at 1.91–2.11 Å, 2 Fe at 1.94 Å
Volume 254.5 Å³ per formula unit, formation energy -5493 kJ/mol

# Relaxed crystal structures (±0.03 eV/atom)

LiFeO2
Space group R-3m (No. 166), 12 atoms in the conventional cell
Cell: a = 2.933 Å, c = 14.401 Å
Li ×3 at 0.0000 0.0000 0.0000
Fe ×3 at 0.6667 0.3333 0.8333
O ×6 at 0.3333 0.6667 0.9100
Volume 35.8 Å³ per formula unit, formation energy −1.961 eV/atom

Li15Fe4O16
Space group Pc (No. 7), 70 atoms in the conventional cell
Cell: a = 8.863 Å, b = 9.113 Å, c = 9.344 Å, β = 90.12 °
Li ×2 at 0.1000 0.6268 0.1356
Li ×2 at 0.1260 0.4031 0.3616
Li ×2 at 0.3653 0.1313 0.8609
Li ×2 at 0.3922 0.6228 0.8472
Li ×2 at 0.4051 0.1323 0.1366
Li ×2 at 0.5722 0.6397 0.3930
Li ×2 at 0.6074 0.1333 0.6522
Li ×2 at 0.6231 0.6033 0.6363
Li ×2 at 0.6615 0.6406 0.8916
Li ×2 at 0.6751 0.1336 0.1087
Li ×2 at 0.8094 0.6335 0.1055
Li ×2 at 0.8570 0.8665 0.3881
Li ×2 at 0.8779 0.1084 0.6358
Li ×2 at 0.9030 0.6317 0.6397
Li ×2 at 0.9058 0.1333 0.3672
Fe ×2 at 0.1194 0.1160 0.1203
Fe ×2 at 0.3836 0.6128 0.1257
Fe ×2 at 0.6160 0.0921 0.3799
Fe ×2 at 0.8739 0.5954 0.3751
O ×2 at 0.9937 0.9766 0.5202
O ×2 at 0.0310 0.2339 0.2333
O ×2 at 0.2331 0.2113 0.0176
O ×2 at 0.2285 0.0084 0.2157
O ×2 at 0.2597 0.5156 0.2378
O ×2 at 0.2548 0.6754 0.9986
O ×2 at 0.4821 0.7342 0.2461
O ×2 at 0.5272 0.4698 0.5073
O ×2 at 0.5165 0.0317 0.0008
O ×2 at 0.5377 0.2404 0.2565
O ×2 at 0.7487 0.2005 0.4982
O ×2 at 0.7560 0.9994 0.2602
O ×2 at 0.7712 0.4797 0.2574
O ×2 at 0.7646 0.7109 0.4979
O ×2 at 0.9397 0.2742 0.7512
O ×2 at 0.9620 0.5232 0.9972
Volume 377.3 Å³ per formula unit, formation energy −1.791 eV/atom

Li12Fe5O16
Space group P1 (No. 1), 33 atoms in the conventional cell
Cell: a = 5.652 Å, b = 5.784 Å, c = 9.478 Å, α = 88.28 °, β = 89.64 °, γ = 60.93 °
Li ×1 at 0.2096 0.6627 0.7742
Li ×1 at 0.2242 0.5874 0.0308
Li ×1 at 0.0401 0.9786 0.9793
Li ×1 at 0.6862 0.1891 0.7789
Li ×1 at 0.8545 0.8643 0.5356
Li ×1 at 0.6323 0.1805 0.0384
Li ×1 at 0.3531 0.3438 0.2701
Li ×1 at 0.1969 0.2020 0.0560
Li ×1 at 0.7022 0.6884 0.7616
Li ×1 at 0.8610 0.8308 0.2739
Li ×1 at 0.3408 0.8716 0.5525
Li ×1 at 0.8687 0.3368 0.5548
Fe ×1 at 0.8551 0.3425 0.2899
Fe ×1 at 0.3644 0.3703 0.5321
Fe ×1 at 0.6957 0.6684 0.0262
Fe ×1 at 0.1934 0.1847 0.7857
Fe ×1 at 0.3606 0.8485 0.2895
O ×1 at 0.2036 0.6761 0.4074
O ×1 at 0.5124 0.5074 0.6402
O ×1 at 0.6634 0.2086 0.4188
O ×1 at 0.3519 0.3178 0.8972
O ×1 at 0.0508 0.5079 0.6424
O ×1 at 0.4964 0.0593 0.6513
O ×1 at 0.8498 0.8202 0.9254
O ×1 at 0.1860 0.1994 0.4091
O ×1 at 0.5122 0.9920 0.1662
O ×1 at 0.3901 0.8134 0.9118
O ×1 at 0.0445 0.0279 0.6851
O ×1 at 0.6640 0.6900 0.3929
O ×1 at 0.0392 0.0103 0.1816
O ×1 at 0.9944 0.5158 0.1538
O ×1 at 0.8875 0.3197 0.9056
O ×1 at 0.5377 0.5069 0.1497
Volume 270.7 Å³ per formula unit, formation energy −1.826 eV/atom

Li6Fe7O15
Space group C2 (No. 5), 56 atoms in the conventional cell
Cell: a = 15.082 Å, b = 3.865 Å, c = 8.863 Å, β = 102.26 °
Li ×4 at 0.7041 0.4995 0.2275
Li ×4 at 0.5920 0.0013 0.3722
Li ×4 at 0.5982 0.9992 0.0278
Fe ×4 at 0.8078 0.9996 0.1088
Fe ×4 at 0.5037 0.4984 0.1732
Fe ×4 at 0.6947 0.4984 0.5671
Fe ×2 at 0.0000 0.0188 0.5000
O ×4 at 0.7231 0.9995 0.2276
O ×4 at 0.8995 0.9990 0.2907
O ×4 at 0.5141 0.9992 0.1650
O ×4 at 0.7891 0.4995 0.0745
O ×4 at 0.8998 0.9993 0.9888
O ×4 at 0.9069 0.0002 0.6223
O ×4 at 0.7072 0.9989 0.5512
O ×2 at 0.5000 0.9980 0.5000
Volume 252.4 Å³ per formula unit, formation energy −1.731 eV/atom

LiFeP3O9
Space group P-1 (No. 2), 28 atoms in the conventional cell
Cell: a = 6.418 Å, b = 6.791 Å, c = 7.219 Å, α = 102.75 °, β = 92.75 °, γ = 90.07 °
Li ×2 at 0.8585 0.4193 0.1651
Fe ×2 at 0.1531 0.0903 0.8587
P ×2 at 0.8606 0.7691 0.5471
P ×2 at 0.3383 0.8895 0.2231
P ×2 at 0.3517 0.4483 0.2063
O ×2 at 0.5644 0.3895 0.1568
O ×2 at 0.7296 0.9717 0.5823
O ×2 at 0.4521 0.0493 0.8171
O ×2 at 0.1645 0.8936 0.0748
O ×2 at 0.0494 0.7975 0.6790
O ×2 at 0.3380 0.6850 0.2868
O ×2 at 0.7040 0.6118 0.5988
O ×2 at 0.1741 0.3820 0.0627
O ×2 at 0.1142 0.2888 0.6619
Volume 153.2 Å³ per formula unit, formation energy −2.394 eV/atom

LiFeP2O7
Space group Cc (No. 9), 44 atoms in the conventional cell
Cell: a = 6.429 Å, b = 8.162 Å, c = 8.949 Å, β = 103.76 °
Li ×4 at 0.9879 0.3035 0.0065
Fe ×4 at 0.0040 0.6806 0.9990
P ×4 at 0.2839 0.5007 0.2970
P ×4 at 0.7193 0.4941 0.2015
O ×4 at 0.8789 0.4975 0.3571
O ×4 at 0.9965 0.0202 0.7440
O ×4 at 0.3031 0.3435 0.8914
O ×4 at 0.1159 0.4922 0.6457
O ×4 at 0.7294 0.3531 0.6078
O ×4 at 0.7253 0.6625 0.6098
O ×4 at 0.2558 0.3508 0.3901
Volume 114.0 Å³ per formula unit, formation energy −2.383 eV/atom